## Crystal structures (calculated, from a machine-learned potential, ±0.03 eV/atom)

CdBO3
Space group C2 (No. 5), 10 atoms in the conventional cell
Cell: a = 6.717 Å, b = 4.989 Å, c = 3.879 Å, β = 111.84 °
Cd ×2; neighbours 6 O at 2.21–2.41 Å
B ×2; neighbours 3 O at 1.34–1.37 Å
O ×4; neighbours 1 B at 1.37 Å, 2 Cd at 2.30–2.41 Å
O ×2; neighbours 1 B at 1.34 Å, 2 Cd at 2.21 Å
Volume 60.3 Å³ per formula unit, formation energy −1.625 eV/atom

CdB4O7
Space group Pbca (No. 61), 96 atoms in the conventional cell
Cell: a = 8.201 Å, b = 8.678 Å, c = 14.134 Å
Cd ×8; neighbours 5 O at 2.17–2.58 Å
B ×8; neighbours 3 O at 1.34–1.37 Å
B ×8; neighbours 4 O at 1.44–1.52 Å
B ×8; neighbours 3 O at 1.35–1.38 Å
B ×8; neighbours 4 O at 1.44–1.49 Å
O ×8; neighbours 2 B at 1.34–1.45 Å
O ×8; neighbours 2 B at 1.37–1.47 Å, 1 Cd at 2.17 Å
O ×8; neighbours 2 B at 1.38–1.52 Å, 1 Cd at 2.21 Å
O ×8; neighbours 2 B at 1.37–1.49 Å, 1 Cd at 2.18 Å
O ×8; neighbours 2 B at 1.37–1.45 Å, 1 Cd at 2.58 Å
O ×8; neighbours 2 B at 1.44–1.48 Å, 1 Cd at 2.19 Å
O ×8; neighbours 2 B at 1.35–1.44 Å
Volume 125.7 Å³ per formula unit, formation energy −2.538 eV/atom

## Crystal structures (±1.2 kcal/mol per atom)

### Ce3B2Cl3O6
Space group P6_3/m (No. 176), 28 atoms in the conventional cell
Cell: a = 9.145 Å, c = 5.739 Å
Ce ×6 at 0.3866 0.0534 0.2500
B ×4 at 0.3333 0.6667 0.0149
Cl ×6 at 0.7985 0.7609 0.7500
O ×12 at 0.5340 0.3629 0.0023
Volume 207.8 Å³ per formula unit, formation energy -1042 kcal/mol

### CeB2ClO4
Space group P-1 (No. 2), 16 atoms in the conventional cell
Cell: a = 4.194 Å, b = 6.547 Å, c = 8.051 Å, α = 82.27 °, β = 89.23 °, γ = 72.16 °
Ce ×2 at 0.7864 0.9696 0.7775
B ×2 at 0.5639 0.5640 0.8060
B ×2 at 0.1671 0.3501 0.8541
Cl ×2 at 0.8528 0.7971 0.4573
O ×2 at 0.0968 0.4615 0.1756
O ×2 at 0.4821 0.3729 0.8195
O ×2 at 0.1608 0.1526 0.9206
O ×2 at 0.3649 0.7662 0.7889
Volume 104.2 Å³ per formula unit, formation energy -560 kcal/mol

### CeB4ClO8
Space group Cc (No. 9), 56 atoms in the conventional cell
Cell: a = 6.433 Å, b = 11.109 Å, c = 9.285 Å, β = 107.75 °
Ce ×4 at 0.8665 0.3071 0.0835
B ×4 at 0.7209 0.6070 0.2286
B ×4 at 0.0594 0.5631 0.1780
B ×4 at 0.9753 0.7691 0.2344
B ×4 at 0.4002 0.4766 0.1513
Cl ×4 at 0.0167 0.3265 0.3976
O ×4 at 0.1829 0.4701 0.1447
O ×4 at 0.7755 0.4023 0.8937
O ×4 at 0.8578 0.5243 0.1738
O ×4 at 0.7517 0.7295 0.1812
O ×4 at 0.9896 0.0870 0.1573
O ×4 at 0.0189 0.8742 0.1536
O ×4 at 0.9874 0.2014 0.8903
O ×4 at 0.1322 0.6766 0.2200
Volume 158.0 Å³ per formula unit, formation energy -841 kcal/mol

### CeCo4B4
Space group P4_2/nmc (No. 137), 18 atoms in the conventional cell, origin choice 2
Cell: a = 5.032 Å, c = 7.034 Å
Ce ×2 at 0.7500 0.2500 0.7500
Co ×8 at 0.9974 0.2500 0.3861
B ×8 at 0.7500 0.5774 0.4097
Volume 89.1 Å³ per formula unit, formation energy -94 kcal/mol

### CeCo3B2
Space group P6/mmm (No. 191), 6 atoms in the conventional cell
Cell: a = 5.013 Å, c = 3.051 Å
Ce ×1 at 0.0000 0.0000 0.0000
Co ×3 at 0.5000 0.0000 0.5000
B ×2 at 0.3333 0.6667 0.0000
Volume 66.4 Å³ per formula unit, formation energy -64 kcal/mol

### Ce3Co11B4
Space group P6/mmm (No. 191), 18 atoms in the conventional cell
Cell: a = 5.035 Å, c = 9.838 Å
Ce ×2 at 0.0000 0.0000 0.6606
Ce ×1 at 0.0000 0.0000 0.0000
Co ×2 at 0.6667 0.3333 0.0000
Co ×3 at 0.5000 0.0000 0.5000
Co ×6 at 0.5000 0.0000 0.2042
B ×4 at 0.3333 0.6667 0.6501
Volume 216.0 Å³ per formula unit, formation energy -148 kcal/mol

### Ce3Co29B10Si4
Space group P4/nmm (No. 129), 92 atoms in the conventional cell, origin choice 2
Cell: a = 11.118 Å, c = 7.799 Å
Ce ×4 at 0.0000 0.0000 0.0000
Ce ×2 at 0.7500 0.2500 0.5000
Co ×16 at 0.0881 0.9241 0.3352
Co ×8 at 0.0222 0.2500 0.5249
Co ×8 at 0.5849 0.7500 0.9741
Co ×8 at 0.6339 0.6339 0.2508
Co ×8 at 0.6401 0.6401 0.7007
Co ×8 at 0.3599 0.7500 0.8887
Co ×2 at 0.2500 0.2500 0.5325
Si ×8 at 0.2500 0.9300 0.8250
B ×8 at 0.4367 0.4367 0.5156
B ×8 at 0.2500 0.5055 0.2613
B ×2 at 0.2500 0.2500 0.1453
B ×2 at 0.2500 0.2500 0.8925
Volume 482.0 Å³ per formula unit, formation energy -422 kcal/mol

### CeCr2B6
Space group Immm (No. 71), 18 atoms in the conventional cell
Cell: a = 3.083 Å, b = 6.511 Å, c = 8.316 Å
Ce ×2 at 0.0000 0.0000 0.5000
Cr ×4 at 0.0000 0.5000 0.6543
B ×8 at 0.5000 0.7375 0.3036
B ×4 at 0.5000 0.3572 0.5000
Volume 83.5 Å³ per formula unit, formation energy -124 kcal/mol